Crystal structures (calculated, ±5 kJ/mol per atom)

### Ba3Ni3Y4O15
Space group P-1 (No. 2), 25 atoms in the conventional cell
Cell: a = 5.662 Å, b = 6.335 Å, c = 11.136 Å, α = 73.82 °, β = 75.71 °, γ = 63.87 °
Ba ×2 at 0.9965 0.8452 0.1755; neighbours 10 O at 2.61–3.05 Å
Ba ×1 at 0.0000 0.5000 0.5000; neighbours 10 O at 2.69–2.87 Å
Y ×2 at 0.2870 0.5169 0.9012; neighbours 7 O at 2.28–2.37 Å
Y ×2 at 0.2919 0.8459 0.5721; neighbours 7 O at 2.20–2.45 Å
Ni ×1 at 0.5000 0.0000 0.0000; neighbours 6 O at 1.88–1.96 Å
Ni ×2 at 0.5095 0.3134 0.6667; neighbours 6 O at 1.84–1.95 Å
O ×2 at 0.6106 0.2381 0.0187; neighbours 1 Ni at 1.94 Å, 2 Y at 2.29–2.32 Å, 2 Ba at 2.67–2.95 Å
O ×2 at 0.5936 0.5313 0.7153; neighbours 1 Ni at 1.88 Å, 2 Y at 2.36–2.45 Å, 2 Ba at 2.73–2.87 Å
O ×2 at 0.5999 0.8824 0.3952; neighbours 1 Ni at 1.94 Å, 2 Y at 2.20–2.32 Å, 2 Ba at 2.69–2.87 Å
O ×2 at 0.8661 0.7669 0.9689; neighbours 1 Ni at 1.96 Å, 2 Y at 2.28–2.32 Å, 2 Ba at 2.81–2.84 Å
O ×2 at 0.8745 0.1133 0.6085; neighbours 1 Ni at 1.95 Å, 2 Y at 2.24–2.33 Å, 2 Ba at 2.72–2.79 Å
O ×2 at 0.8410 0.4592 0.2913; neighbours 1 Ni at 1.91 Å, 2 Y at 2.37 Å, 2 Ba at 2.80–2.83 Å
O ×2 at 0.5438 0.8357 0.1673; neighbours 2 Ni at 1.84–1.88 Å, 1 Y at 2.28 Å, 2 Ba at 2.61–3.05 Å
O ×1 at 0.5000 0.5000 0.5000; neighbours 2 Ni at 1.90 Å, 2 Y at 2.25 Å, 2 Ba at 2.83 Å
Volume 340.8 Å³ per formula unit, formation energy -6126 kJ/mol

---

### MgV6O5F19
Space group P1 (No. 1), 31 atoms in the conventional cell
Cell: a = 5.274 Å, b = 5.277 Å, c = 14.912 Å, α = 80.32 °, β = 89.70 °, γ = 89.48 °
Mg ×1 at 0.2848 0.8350 0.8322; neighbours 4 F at 1.86–1.89 Å
V ×1 at 0.9736 0.9326 0.0390; neighbours 2 O at 1.57–2.16 Å, 4 F at 1.71–1.91 Å
V ×1 at 0.4688 0.8871 0.3292; neighbours 1 O at 1.59 Å, 5 F at 1.73–2.19 Å
V ×1 at 0.9894 0.6834 0.6330; neighbours 4 F at 1.68–1.91 Å, 2 O at 1.94–2.01 Å
V ×1 at 0.4545 0.4266 0.0302; neighbours 2 O at 1.61–2.33 Å, 4 F at 1.77–1.99 Å
V ×1 at 0.9784 0.3643 0.3338; neighbours 5 F at 1.72–1.94 Å, 1 O at 2.12 Å
V ×1 at 0.4475 0.1946 0.6294; neighbours 2 O at 1.64–1.66 Å, 4 F at 1.73–2.22 Å
O ×1 at 0.2278 0.9831 0.6186; neighbours 2 V at 1.64–2.01 Å
O ×1 at 0.2850 0.4671 0.6248; neighbours 2 V at 1.66–1.94 Å
O ×1 at 0.2144 0.2649 0.0061; neighbours 2 V at 1.61–2.16 Å
O ×1 at 0.7891 0.6964 0.0493; neighbours 2 V at 1.57–2.33 Å
O ×1 at 0.2986 0.1404 0.3094; neighbours 2 V at 1.59–2.12 Å
F ×1 at 0.2774 0.7425 0.0545; neighbours 2 V at 1.88–1.99 Å
F ×1 at 0.7221 0.8904 0.6605; neighbours 2 V at 1.86–2.15 Å
F ×1 at 0.9905 0.9921 0.1480; neighbours 1 V at 1.71 Å
F ×1 at 0.4670 0.8208 0.4471; neighbours 1 V at 1.73 Å
F ×1 at 0.0908 0.6601 0.7570; neighbours 1 Mg at 1.88 Å, 1 V at 1.91 Å
F ×1 at 0.5233 0.8196 0.2207; neighbours 1 V at 1.74 Å
F ×1 at 0.9460 0.7304 0.5196; neighbours 1 V at 1.68 Å
F ×1 at 0.5093 0.6292 0.9095; neighbours 1 Mg at 1.87 Å, 1 V at 1.95 Å
F ×1 at 0.1820 0.6606 0.3366; neighbours 2 V at 1.91–1.93 Å
F ×1 at 0.6928 0.5320 0.3557; neighbours 2 V at 1.80–2.19 Å
F ×1 at 0.7891 0.3989 0.6645; neighbours 2 V at 1.84–2.22 Å
F ×1 at 0.5199 0.3354 0.1472; neighbours 1 V at 1.77 Å
F ×1 at 0.0659 0.2496 0.4443; neighbours 1 V at 1.72 Å
F ×1 at 0.4401 0.1155 0.7610; neighbours 1 Mg at 1.86 Å, 1 V at 1.94 Å
F ×1 at 0.9840 0.4377 0.2169; neighbours 1 V at 1.72 Å
F ×1 at 0.5961 0.2405 0.5240; neighbours 1 V at 1.73 Å
F ×1 at 0.0413 0.9374 0.9129; neighbours 1 Mg at 1.89 Å, 1 V at 1.91 Å
F ×1 at 0.7266 0.1877 0.0025; neighbours 2 V at 1.88–1.99 Å
F ×1 at 0.7862 0.0538 0.3295; neighbours 2 V at 1.90–1.94 Å
Volume 409.1 Å³ per formula unit, formation energy -8334 kJ/mol

---

### RbMg6Ni
Space group P4/mmm (No. 123), 8 atoms in the conventional cell
Cell: a = 7.909 Å, c = 3.142 Å
Rb ×1 at 0.0000 0.0000 0.5000; neighbours 2 Rb at 3.14 Å, 12 Mg at 3.81–3.95 Å
Mg ×2 at 0.0000 0.5000 0.5000; neighbours 10 Mg at 3.14–3.28 Å, 2 Rb at 3.95 Å
Mg ×4 at 0.6894 0.6894 0.0000; neighbours 2 Ni at 2.64 Å, 8 Mg at 3.00–3.28 Å, 2 Rb at 3.81 Å
Ni ×1 at 0.5000 0.5000 0.5000; neighbours 8 Mg at 2.64 Å
Volume 196.5 Å³ per formula unit, formation energy 59 kJ/mol

---

### AgNbO2
Space group P1 (No. 1), 24 atoms in the conventional cell
Cell: a = 5.382 Å, b = 5.383 Å, c = 11.271 Å, α = 89.31 °, β = 89.33 °, γ = 88.85 °
Nb ×1 at 0.5557 0.0590 0.0020; neighbours 4 O at 1.93–2.03 Å, 1 Ag at 2.88 Å
Nb ×1 at 0.5501 0.9371 0.6688; neighbours 4 O at 1.96–1.98 Å, 1 Nb at 2.88 Å
Nb ×1 at 0.9302 0.5520 0.6709; neighbours 4 O at 1.96–2.01 Å, 1 Nb at 2.88 Å
Nb ×1 at 0.4475 0.0694 0.3293; neighbours 4 O at 1.96–2.01 Å, 1 Nb at 2.89 Å
Nb ×1 at 0.0619 0.4500 0.3312; neighbours 4 O at 1.96–1.98 Å, 1 Nb at 2.89 Å
Nb ×1 at 0.9415 0.4446 0.9978; neighbours 4 O at 1.93–2.03 Å, 1 Ag at 2.88 Å
Ag ×1 at 0.4959 0.5155 0.8618; neighbours 3 O at 2.37–2.73 Å, 1 Nb at 2.88 Å
Ag ×1 at 0.0078 0.0035 0.8213; neighbours 6 O at 2.42–2.65 Å
Ag ×1 at 0.4942 0.5017 0.5013; neighbours 4 O at 2.54–2.57 Å
Ag ×1 at 0.9978 0.0020 0.4990; neighbours 4 O at 2.51–2.57 Å
Ag ×1 at 0.4847 0.5053 0.1377; neighbours 3 O at 2.37–2.73 Å, 1 Nb at 2.88 Å
Ag ×1 at 0.9960 0.9926 0.1796; neighbours 6 O at 2.42–2.66 Å
O ×1 at 0.4605 0.9833 0.8365; neighbours 2 Nb at 1.96–1.99 Å, 2 Ag at 2.44–2.53 Å
O ×1 at 0.0627 0.4880 0.8316; neighbours 2 Nb at 1.98 Å, 2 Ag at 2.37–2.63 Å
O ×1 at 0.2390 0.7538 0.6504; neighbours 2 Nb at 1.97–2.01 Å, 3 Ag at 2.51–2.65 Å
O ×1 at 0.7419 0.2447 0.6812; neighbours 2 Nb at 1.96–1.98 Å, 1 Ag at 2.48 Å
O ×1 at 0.5232 0.0272 0.4986; neighbours 2 Nb at 1.97 Å, 2 Ag at 2.56 Å
O ×1 at 0.9708 0.4789 0.5013; neighbours 2 Nb at 1.96–1.98 Å, 2 Ag at 2.57 Å
O ×1 at 0.2492 0.7579 0.3495; neighbours 2 Nb at 1.97–2.01 Å, 3 Ag at 2.52–2.66 Å
O ×1 at 0.7513 0.2621 0.3185; neighbours 2 Nb at 1.96–1.98 Å, 1 Ag at 2.49 Å
O ×1 at 0.5127 0.9389 0.1685; neighbours 2 Nb at 1.98 Å, 2 Ag at 2.37–2.63 Å
O ×1 at 0.0175 0.5399 0.1633; neighbours 2 Nb at 1.96–1.99 Å, 2 Ag at 2.45–2.53 Å
O ×1 at 0.8085 0.8008 0.9885; neighbours 2 Nb at 1.93–2.03 Å, 3 Ag at 2.42–2.73 Å
O ×1 at 0.1996 0.1915 0.0116; neighbours 2 Nb at 1.93–2.03 Å, 3 Ag at 2.42–2.73 Å
Volume 54.4 Å³ per formula unit, formation energy -574 kJ/mol